# Crystal structures (computed, ±0.05 eV/atom)

### EuNiSi3
Space group Cm (No. 8), 10 atoms in the conventional cell
Cell: a = 10.517 Å, b = 3.978 Å, c = 4.173 Å, β = 110.02 °
Eu ×2 at 0.9981 0.0000 0.9938; neighbours 4 Ni at 2.95–3.53 Å, 14 Si at 2.97–3.74 Å, 4 Eu at 3.98–4.17 Å
Si ×2 at 0.6258 0.0000 0.5716; neighbours 2 Ni at 2.39–2.45 Å, 3 Si at 2.44–2.51 Å, 5 Eu at 3.06–3.70 Å
Si ×2 at 0.8737 0.5000 0.4303; neighbours 3 Si at 2.38–2.51 Å, 2 Ni at 2.42 Å, 5 Eu at 3.01–3.74 Å
Si ×2 at 0.7526 0.5000 0.8337; neighbours 4 Si at 2.38–2.44 Å, 2 Ni at 2.44 Å, 4 Eu at 2.97–3.61 Å
Ni ×2 at 0.7498 0.0000 0.1705; neighbours 6 Si at 2.39–2.45 Å, 4 Eu at 2.95–3.53 Å
Volume 82.0 Å³ per formula unit, formation energy -0.451 eV/atom

### EuNiSi2
Space group Cmcm (No. 63), 16 atoms in the conventional cell
Cell: a = 4.121 Å, b = 16.497 Å, c = 3.993 Å
Eu ×4 at 0.0000 0.3927 0.2500; neighbours 10 Si at 3.07–3.20 Å, 5 Ni at 3.11–3.51 Å, 6 Eu at 3.99–4.12 Å
Si ×4 at 0.0000 0.0409 0.2500; neighbours 1 Ni at 2.29 Å, 2 Si at 2.41 Å, 6 Eu at 3.07–3.20 Å
Si ×4 at 0.5000 0.2495 0.2500; neighbours 4 Ni at 2.31–2.36 Å, 4 Eu at 3.08–3.13 Å
Ni ×4 at 0.0000 0.1798 0.2500; neighbours 5 Si at 2.29–2.36 Å, 5 Eu at 3.11–3.51 Å
Volume 67.9 Å³ per formula unit, formation energy -0.623 eV/atom